Relaxed crystal structures (computed, ±0.05 eV per atom)

Li2BeAs2
Space group Pmm2 (No. 25), 5 atoms in the conventional cell
Cell: a = 2.910 Å, b = 3.852 Å, c = 6.735 Å
Li ×1 at 0.5000 0.0000 0.6228; neighbours 5 As at 2.59–2.65 Å, 2 Be at 2.78 Å, 6 Li at 2.91 Å
Li ×1 at 0.0000 0.5000 0.3783; neighbours 5 As at 2.59–2.74 Å, 6 Li at 2.91 Å
Be ×1 at 0.0000 0.0000 0.9751; neighbours 4 As at 2.30–2.31 Å, 2 Li at 2.78 Å
As ×1 at 0.5000 0.0000 0.2386; neighbours 2 Be at 2.30 Å, 5 Li at 2.59 Å
As ×1 at 0.0000 0.5000 0.7852; neighbours 2 Be at 2.31 Å, 5 Li at 2.65–2.74 Å
Volume 75.5 Å³ per formula unit, formation energy -2.26 eV per formula unit

---

AlH10SO9F
Space group Pbca (No. 61), 176 atoms in the conventional cell
Cell: a = 10.856 Å, b = 12.942 Å, c = 11.099 Å
Al ×4 at 0.0000 0.0000 0.5000; neighbours 6 O at 1.85–1.89 Å
Al ×4 at 0.5000 0.0000 0.5000; neighbours 2 F at 1.73 Å, 4 O at 1.88–1.96 Å
H ×8 at 0.1521 0.1380 0.5726; neighbours 1 O at 0.99 Å
H ×8 at 0.1040 0.1705 0.4417; neighbours 1 O at 0.99 Å
H ×8 at 0.5385 0.1407 0.6551; neighbours 1 O at 0.99 Å
H ×8 at 0.3969 0.1108 0.6591; neighbours 1 O at 0.99 Å
H ×8 at 0.4666 0.1661 0.3805; neighbours 1 O at 0.98 Å
H ×8 at 0.6110 0.1335 0.3718; neighbours 1 O at 0.98 Å
H ×8 at 0.7808 0.0371 0.5572; neighbours 1 O at 0.99 Å
H ×8 at 0.8633 0.1373 0.5937; neighbours 1 O at 0.99 Å
H ×8 at 0.8703 0.0777 0.3273; neighbours 1 O at 0.99 Å
H ×8 at 0.9733 0.0008 0.2726; neighbours 1 O at 0.97 Å
S ×8 at 0.7475 0.2523 0.7380; neighbours 4 O at 1.47 Å
O ×8 at 0.6318 0.2440 0.6688; neighbours 1 S at 1.48 Å
O ×8 at 0.7466 0.3502 0.8061; neighbours 1 S at 1.47 Å
O ×8 at 0.8543 0.2507 0.6563; neighbours 1 S at 1.47 Å
O ×8 at 0.7564 0.1633 0.8207; neighbours 1 S at 1.48 Å
O ×8 at 0.0879 0.1252 0.5114; neighbours 2 H at 0.99 Å, 1 Al at 1.89 Å
O ×8 at 0.4807 0.0820 0.6477; neighbours 2 H at 0.99 Å, 1 Al at 1.96 Å
O ×8 at 0.5317 0.1211 0.4123; neighbours 2 H at 0.98 Å, 1 Al at 1.88 Å
O ×8 at 0.8649 0.0643 0.5679; neighbours 2 H at 0.99 Å, 1 Al at 1.85 Å
O ×8 at 0.9454 0.0372 0.3445; neighbours 2 H at 0.97 Å, 1 Al at 1.89 Å
F ×8 at 0.6560 0.9870 0.5295; neighbours 1 Al at 1.73 Å
Volume 194.9 Å³ per formula unit, formation energy -34.78 eV per formula unit